## Crystal structures of LiRuN2 (calculated, machine-learned potential, ±7 meV/atom)

1) Pna2_1, 47.3 Å³ per formula unit, relative energy 12 meV/atom; a = 5.543 Å, b = 6.495 Å, c = 5.258 Å
   Li (0.580, 0.877, 0.002): 4 N at 2.06–2.11 Å
   Ru (0.575, 0.373, 0.006): 4 N at 1.86–1.88 Å
   N (0.603, 0.859, 0.401): 2 Ru at 1.87 Å, 2 Li at 2.06–2.10 Å
   N (0.565, 0.394, 0.361): 2 Ru at 1.86 Å, 2 Li at 2.07–2.11 Å
2) Pbca, 47.5 Å³ per formula unit, relative energy 64 meV/atom; a = 5.037 Å, b = 10.480 Å, c = 14.385 Å
   Li (0.816, 0.992, 0.939): 4 N at 2.00–2.15 Å
   Li (0.732, 0.300, 0.807): 4 N at 2.09–2.26 Å
   Ru (0.357, 0.030, 0.801): 4 N at 1.84–1.92 Å
   Ru (0.226, 0.277, 0.932): 4 N at 1.84–1.88 Å
   N (0.490, 0.339, 0.012): 2 Ru at 1.88 Å, 2 Li at 2.10–2.15 Å
   N (0.015, 0.410, 0.891): 2 Ru at 1.84–1.92 Å, 2 Li at 2.00–2.20 Å
   N (0.374, 0.203, 0.825): 2 Ru at 1.85–1.88 Å, 2 Li at 2.09–2.26 Å
   N (0.006, 0.476, 0.689): 2 Ru at 1.84–1.92 Å, 2 Li at 2.05–2.17 Å
3) I-42d, 47.0 Å³ per formula unit, relative energy 0 meV/atom; a = 4.603 Å, c = 8.870 Å
   Li (0.000, 0.500, 0.750): 4 N at 2.08 Å
   Ru (0.500, 0.000, 0.750): 4 N at 1.87 Å
   N (0.712, 0.250, 0.625): 2 Ru at 1.87 Å, 2 Li at 2.08 Å

## Crystal structures of Li3RuN2 (±4 kJ/mol)

1) Ia-3, 55.9 Å³ per formula unit, energy above the lowest 0.0 kJ/mol
   Li: 4 N at 2.02–2.20 Å
   Ru: 4 N at 1.95–2.05 Å
   N: 2 Ru at 1.95–2.05 Å, 6 Li at 2.02–2.20 Å

2) P1, 67.4 Å³ per formula unit, energy above the lowest 108.2 kJ/mol
   Li: 1 to 4 N at 1.88–2.48 Å
   Ru: 2 to 4 N at 1.82–2.16 Å, 0 to 1 Ru at 2.42 Å
   N: 1 N at 1.25–1.40 Å, 3 to 5 Li at 1.88–2.48 Å, 1 to 2 Ru at 1.82–2.16 Å

## Median bond lengths in relaxed crystals

bond     neighbours  average length, median (Å)  average length, middle 80% (Å)  crystals  example
Ru(V)–N  4           1.88                        1.86–1.91                       12        Ca2RuN3

bond  neighbours  average length, median (Å)  average length, middle 80% (Å)  crystals  example
Ru–N  2           1.83                        1.82–1.84                       4         Ca2RuN2
Ru–N  3           1.92                        1.85–2.05                       8         NaRuN
Ru–N  4           1.90                        1.86–1.96                       31        Sr2RuN3
Ru–N  6           2.08                        2.02–2.16                       19        AlRuH18N6F6

## Relaxed crystal structure (±5 kJ/mol per atom)

MnRuN2
Space group Pna2_1 (No. 33), 16 atoms in the conventional cell
Cell: a = 4.957 Å, b = 6.051 Å, c = 5.385 Å
Mn ×4; neighbours 4 N at 1.85–1.91 Å, 3 Ru at 2.71 Å
Ru ×4; neighbours 4 N at 2.00 Å, 2 Ru at 2.66 Å, 3 Mn at 2.71 Å
N ×4; neighbours 2 Mn at 1.85–1.91 Å, 2 Ru at 2.00 Å
N ×4; neighbours 2 Mn at 1.85–1.88 Å, 2 Ru at 2.00 Å
Volume 40.4 Å³ per formula unit, formation energy 54 kJ/mol

## Crystal structures of Mg2RuN3 (±7 meV/atom)

1) Cmc2_1, 75.3 Å³ per formula unit, energy above the lowest 0 meV/atom; a = 10.141 Å, b = 5.868 Å, c = 5.062 Å
   Mg (0.164, 0.672, 0.977): 4 N at 2.07–2.12 Å
   Ru (0.000, 0.182, 0.983): 4 N at 1.85–1.94 Å
   N (0.157, 0.675, 0.395): 1 Ru at 1.85 Å, 3 Mg at 2.07–2.12 Å
   N (0.000, 0.130, 0.362): 2 Ru at 1.93 Å, 2 Mg at 2.11 Å
2) C2/c, 73.7 Å³ per formula unit, energy above the lowest 132 meV/atom; a = 3.836 Å, b = 10.419 Å, c = 14.826 Å, β = 95.7 °
   Mg (0.673, 0.225, 0.347): 5 N at 2.11–2.24 Å
   Mg (0.759, 0.112, 0.022): 5 N at 2.09–2.21 Å
   Ru (0.799, 0.445, 0.167): 4 N at 1.86–1.95 Å
   N (0.500, 0.076, 0.250): 2 Ru at 1.95 Å, 2 Mg at 2.17 Å
   N (0.815, 0.282, 0.104): 1 Ru at 1.94 Å, 4 Mg at 2.11–2.17 Å
   N (0.768, 0.443, 0.568): 1 Ru at 1.86 Å, 4 Mg at 2.09–2.21 Å
   N (0.500, 0.383, 0.250): 2 Ru at 1.88 Å, 2 Mg at 2.24 Å

## Isostructural NaJ3RuO6, J = Ca, Sr and Ba, R-3c (No. 167) (±3 kJ/mol per atom)

| compound | a (Å) | c (Å) | volume per formula unit (Å³) | energy of formation (kJ/mol) |
| --- | --- | --- | --- | --- |
| NaCa3RuO6 | 9.185 | 11.115 | 135.4 | −2582 |
| NaSr3RuO6 | 9.579 | 11.473 | 152.0 | −2565 |
| NaBa3RuO6 | 10.075 | 11.833 | 173.4 | −2496 |

## Relaxed crystal structure (±0.03 eV/atom)

### NaLi2Ru6O12
Space group P-1 (No. 2), 42 atoms in the conventional cell
Cell: a = 5.515 Å, b = 9.333 Å, c = 9.695 Å, α = 118.61 °, β = 105.98 °, γ = 90.68 °
Na ×2 at 0.7551 0.9843 0.0066; neighbours 9 O at 2.43–3.00 Å
Li ×2 at 0.9464 0.3367 0.6689; neighbours 6 O at 2.05–2.32 Å
Li ×2 at 0.4591 0.3355 0.6671; neighbours 6 O at 2.06–2.18 Å
Ru ×2 at 0.8255 0.3352 0.3592; neighbours 6 O at 1.96–2.06 Å, 1 Ru at 2.52 Å
Ru ×2 at 0.2835 0.3448 0.3622; neighbours 6 O at 1.99–2.06 Å, 1 Ru at 2.52 Å
Ru ×2 at 0.8620 0.3634 0.0192; neighbours 6 O at 1.98–2.07 Å, 1 Ru at 2.52 Å
Ru ×2 at 0.4066 0.3575 0.0209; neighbours 6 O at 1.99–2.06 Å, 1 Ru at 2.52 Å
Ru ×2 at 0.5229 0.9849 0.3406; neighbours 6 O at 1.98–2.08 Å, 1 Ru at 2.52 Å
Ru ×2 at 0.0669 0.9750 0.3407; neighbours 6 O at 1.97–2.05 Å, 1 Ru at 2.52 Å
O ×2 at 0.1813 0.1233 0.5937; neighbours 3 Ru at 2.03–2.05 Å, 2 Li at 2.18–2.32 Å
O ×2 at 0.6656 0.1448 0.5949; neighbours 3 Ru at 2.00–2.08 Å, 2 Li at 2.05 Å
O ×2 at 0.4210 0.8274 0.0974; neighbours 3 Ru at 1.98 Å, 2 Na at 2.50–2.89 Å
O ×2 at 0.9286 0.7951 0.0986; neighbours 3 Ru at 1.99–2.03 Å, 1 Na at 2.43 Å
O ×2 at 0.7461 0.8995 0.7244; neighbours 3 Ru at 1.97–2.00 Å, 2 Na at 2.44–2.97 Å
O ×2 at 0.2151 0.9025 0.6970; neighbours 3 Ru at 1.99–2.01 Å, 1 Na at 2.50 Å
O ×2 at 0.4800 0.2970 0.2017; neighbours 3 Ru at 1.99–2.03 Å, 1 Na at 2.46 Å
O ×2 at 0.9602 0.2758 0.1752; neighbours 3 Ru at 1.96–2.00 Å, 2 Na at 2.45–3.00 Å
O ×2 at 0.1441 0.4132 0.5527; neighbours 3 Ru at 2.00–2.06 Å, 2 Li at 2.10–2.12 Å
O ×2 at 0.6395 0.4009 0.5287; neighbours 3 Ru at 2.03–2.06 Å, 2 Li at 2.15 Å
O ×2 at 0.3117 0.4482 0.8605; neighbours 3 Ru at 1.99–2.06 Å, 2 Li at 2.06–2.15 Å
O ×2 at 0.8055 0.4713 0.8718; neighbours 3 Ru at 2.03–2.07 Å, 2 Li at 2.13–2.15 Å
Volume 207.5 Å³ per formula unit, formation energy −1.272 eV/atom